## Relaxed crystal structures (computed, ±0.05 eV/atom)

KMg14Zr
Space group P-6m2 (No. 187), 16 atoms in the conventional cell
Cell: a = 6.563 Å, c = 10.355 Å
K ×1 at 0.0000 0.0000 0.5000; neighbours 12 Mg at 3.28–3.33 Å
Mg ×3 at 0.9997 0.4999 0.0000; neighbours 10 Mg at 3.09–3.28 Å, 2 Zr at 3.28 Å
Mg ×3 at 0.0092 0.5046 0.5000; neighbours 10 Mg at 3.19–3.37 Å, 2 K at 3.28 Å
Mg ×6 at 0.1678 0.8322 0.2364; neighbours 10 Mg at 3.09–3.30 Å, 1 Zr at 3.10 Å, 1 K at 3.33 Å
Mg ×2 at 0.6667 0.3333 0.2533; neighbours 12 Mg at 3.21–3.29 Å
Zr ×1 at 0.0000 0.0000 0.0000; neighbours 12 Mg at 3.10–3.28 Å
Volume 386.3 Å³ per formula unit, formation energy 0.116 eV/atom
Same arrangement of atoms: Mg14AlBi, NaMg14Co, Mg14LaY, Mg14MoCu

---

FeSi
Space group P2_13 (No. 198), 8 atoms in the conventional cell
Cell: a = 4.446 Å
Fe ×4 at 0.3642 0.1358 0.8642; neighbours 7 Si at 2.27–2.50 Å, 6 Fe at 2.73 Å
Si ×4 at 0.6589 0.8411 0.1589; neighbours 7 Fe at 2.27–2.50 Å
Volume 22.0 Å³ per formula unit, formation energy -0.389 eV/atom
Same arrangement of atoms: CrGe, CoSi, CrSi, RuSi